## Relaxed crystal structures (computed, from a machine-learned potential, ±5 kJ/mol per atom)

Zr2V3Ru
Space group P6_3/mmc (No. 194), 12 atoms in the conventional cell
Cell: a = 5.268 Å, c = 8.242 Å
Zr ×4 at 0.6667 0.3333 0.9397
V ×6 at 0.1692 0.3385 0.7500
Ru ×2 at 0.0000 0.0000 0.0000
Volume 99.1 Å³ per formula unit, formation energy -163 kJ/mol
Same arrangement of atoms: Mo2Ni3Si, Zr2Co3Ga, Nb2Ni3Si, Ta2V3Si

W3Ru2
Space group Cmm2 (No. 35), 60 atoms in the conventional cell
Cell: a = 13.490 Å, b = 13.497 Å, c = 4.930 Å
Ru ×2 at 0.0000 0.5000 0.5037
Ru ×2 at 0.0000 0.0000 0.0048
Ru ×8 at 0.8357 0.5981 0.5020
Ru ×8 at 0.9038 0.1662 0.0010
Ru ×4 at 0.0000 0.3170 0.7454
W ×4 at 0.0000 0.1019 0.5027
W ×4 at 0.8979 0.5000 0.9990
W ×8 at 0.1659 0.2050 0.4998
W ×8 at 0.7972 0.3335 0.9993
W ×4 at 0.6816 0.5000 0.2507
W ×4 at 0.0000 0.6783 0.2450
W ×4 at 0.3195 0.5000 0.7488
Volume 74.8 Å³ per formula unit, formation energy 30 kJ/mol

YRu2Zn20
Space group Fd-3m (No. 227), 184 atoms in the conventional cell, origin choice 2
Cell: a = 14.158 Å
Y ×8 at 0.3750 0.3750 0.3750
Zn ×96 at 0.4410 0.4410 0.1745
Zn ×16 at 0.5000 0.2500 0.2500
Zn ×48 at 0.9891 0.1250 0.1250
Ru ×16 at 0.2500 0.0000 0.2500
Volume 354.7 Å³ per formula unit, formation energy -462 kJ/mol
Same arrangement of atoms: ZrFe2Zn20, TbNi2Cd20, UIr2Zn20, TbFe2Zn20

YbRu
Space group Pm-3m (No. 221), 2 atoms in the conventional cell
Cell: a = 3.314 Å
Yb ×1 at 0.5000 0.5000 0.5000
Ru ×1 at 0.0000 0.0000 0.0000
Volume 36.4 Å³ per formula unit, formation energy -8 kJ/mol
Same arrangement of atoms: YAg, FeCo, YRh, MgZr